Crystal structures (calculated, ±6 kJ/mol per atom)

Zn2CoH8P2O12
Space group Pnma (No. 62), 100 atoms in the conventional cell
Cell: a = 10.596 Å, b = 18.679 Å, c = 4.925 Å
Zn ×8 at 0.1435 0.5028 0.7837; neighbours 4 O at 1.90–1.98 Å
Co ×4 at 0.7692 0.7500 0.5797; neighbours 6 O at 2.07–2.19 Å
P ×8 at 0.8950 0.5943 0.7226; neighbours 4 O at 1.51–1.57 Å
H ×8 at 0.8884 0.7902 0.1294; neighbours 1 O at 0.98 Å
H ×8 at 0.6231 0.7903 0.9825; neighbours 1 O at 0.97 Å
H ×8 at 0.6062 0.6435 0.4493; neighbours 1 O at 0.98 Å
H ×8 at 0.7367 0.6347 0.3133; neighbours 1 O at 0.97 Å
O ×8 at 0.8516 0.6681 0.8033; neighbours 1 P at 1.51 Å, 1 Co at 2.08 Å
O ×8 at 0.0293 0.5806 0.8274; neighbours 1 P at 1.54 Å, 1 Zn at 1.90 Å
O ×8 at 0.1149 0.4162 0.5854; neighbours 1 P at 1.53 Å, 1 Zn at 1.91 Å
O ×8 at 0.1911 0.4646 0.1438; neighbours 1 P at 1.57 Å, 2 Zn at 1.98 Å
O ×4 at 0.8948 0.7500 0.2553; neighbours 2 H at 0.98 Å, 1 Co at 2.08 Å
O ×4 at 0.6234 0.7500 0.8582; neighbours 2 H at 0.97 Å, 1 Co at 2.07 Å
O ×8 at 0.6691 0.6692 0.3414; neighbours 2 H at 0.97 Å, 1 Co at 2.19 Å
Volume 243.7 Å³ per formula unit, formation energy -4104 kJ/mol

---

K2Zn2Si8O19
Space group C2 (No. 5), 62 atoms in the conventional cell
Cell: a = 13.697 Å, b = 5.049 Å, c = 12.416 Å, β = 107.10 °
K ×4 at 0.8778 0.4688 0.8522; neighbours 10 O at 2.78–3.48 Å
Zn ×4 at 0.8003 0.5059 0.0883; neighbours 4 O at 1.90–2.00 Å
Si ×4 at 0.5032 0.6374 0.6665; neighbours 4 O at 1.60 Å
Si ×4 at 0.5724 0.4974 0.9241; neighbours 4 O at 1.59–1.64 Å
Si ×4 at 0.8747 0.6490 0.5739; neighbours 4 O at 1.60 Å
Si ×4 at 0.7943 0.4175 0.3397; neighbours 4 O at 1.58–1.63 Å
O ×4 at 0.8219 0.6355 0.4404; neighbours 2 Si at 1.60–1.62 Å
O ×4 at 0.5132 0.6109 0.7985; neighbours 2 Si at 1.61–1.64 Å, 1 K at 2.81 Å
O ×4 at 0.7437 0.0473 0.7812; neighbours 1 Si at 1.58 Å, 1 Zn at 1.90 Å, 2 K at 2.78–3.42 Å
O ×2 at 0.0000 0.1008 0.0000; neighbours 2 Si at 1.64 Å, 2 K at 2.80 Å
O ×4 at 0.6080 0.7236 0.6450; neighbours 2 Si at 1.60–1.62 Å
O ×4 at 0.9172 0.3607 0.6202; neighbours 2 Si at 1.61 Å, 1 K at 3.13 Å
O ×4 at 0.9669 0.8602 0.6037; neighbours 2 Si at 1.61 Å
O ×4 at 0.5812 0.1840 0.9283; neighbours 1 Si at 1.59 Å, 1 Zn at 1.92 Å, 2 K at 2.83–2.88 Å
O ×4 at 0.7952 0.7268 0.6415; neighbours 2 Si at 1.61–1.63 Å, 1 K at 2.84 Å
O ×4 at 0.6823 0.6448 0.9650; neighbours 1 Si at 1.62 Å, 2 Zn at 1.98–2.00 Å, 2 K at 3.10–3.48 Å
Volume 410.3 Å³ per formula unit, formation energy -8816 kJ/mol

---

AcAu2Cd
Space group Fm-3m (No. 225), 16 atoms in the conventional cell
Cell: a = 7.264 Å
Ac ×4 at 0.0000 0.0000 0.0000; neighbours 8 Au at 3.15 Å, 6 Cd at 3.63 Å, 12 Ac at 5.14 Å
Cd ×4 at 0.0000 0.5000 0.0000; neighbours 8 Au at 3.15 Å, 6 Ac at 3.63 Å
Au ×8 at 0.7500 0.7500 0.2500; neighbours 4 Ac at 3.15 Å, 4 Cd at 3.15 Å
Volume 95.8 Å³ per formula unit, formation energy -209 kJ/mol
Same arrangement of atoms: MgHoZn2, Li2LaSn, MgSmAu2

---

Lu2Mo2C3
Space group C2/m (No. 12), 14 atoms in the conventional cell
Cell: a = 11.221 Å, b = 3.317 Å, c = 5.557 Å, β = 109.20 °
Lu ×4 at 0.1157 0.5000 0.3178; neighbours 5 C at 2.34–2.50 Å, 7 Mo at 3.13–3.38 Å, 6 Lu at 3.32–3.78 Å
Mo ×4 at 0.3526 0.5000 0.1353; neighbours 4 C at 2.03–2.11 Å, 4 Mo at 2.83–3.32 Å, 7 Lu at 3.13–3.38 Å
C ×4 at 0.2680 0.0000 0.2474; neighbours 3 Mo at 2.10 Å, 3 Lu at 2.34–2.50 Å
C ×2 at 0.0000 0.0000 0.0000; neighbours 2 Mo at 2.03 Å, 4 Lu at 2.46 Å
Volume 97.7 Å³ per formula unit, formation energy -276 kJ/mol

---

PbGaF5
Space group P1 (No. 1), 56 atoms in the conventional cell
Cell: a = 7.265 Å, b = 10.799 Å, c = 10.818 Å, α = 84.30 °, β = 70.50 °, γ = 70.91 °
Ga ×1 at 0.7219 0.0036 0.9935; neighbours 6 F at 1.84–1.93 Å
Ga ×1 at 0.7814 0.5148 0.8582; neighbours 6 F at 1.85–1.95 Å
Ga ×1 at 0.1523 0.4843 0.1599; neighbours 6 F at 1.86–1.94 Å
Ga ×1 at 0.6419 0.1513 0.5134; neighbours 6 F at 1.87–1.93 Å
Ga ×1 at 0.3198 0.8453 0.4773; neighbours 6 F at 1.87–1.92 Å
Ga ×1 at 0.2333 0.9970 0.9909; neighbours 6 F at 1.83–1.93 Å
Ga ×1 at 0.4797 0.5021 0.5004; neighbours 6 F at 1.85–1.87 Å
Ga ×1 at 0.9745 0.5009 0.5114; neighbours 6 F at 1.86–1.92 Å
Pb ×1 at 0.7461 0.2823 0.1775; neighbours 7 F at 2.26–2.87 Å
Pb ×1 at 0.2018 0.7264 0.8311; neighbours 9 F at 2.40–2.86 Å
Pb ×1 at 0.9501 0.8210 0.2745; neighbours 8 F at 2.39–2.70 Å
Pb ×1 at 0.0268 0.1609 0.7191; neighbours 8 F at 2.34–2.95 Å
Pb ×1 at 0.5887 0.7045 0.1398; neighbours 9 F at 2.30–2.97 Å
Pb ×1 at 0.3920 0.3217 0.8251; neighbours 8 F at 2.37–2.80 Å
Pb ×1 at 0.7291 0.8301 0.6710; neighbours 8 F at 2.36–2.90 Å
Pb ×1 at 0.2331 0.1722 0.3111; neighbours 9 F at 2.39–2.95 Å
F ×1 at 0.6999 0.3911 0.8024; neighbours 1 Ga at 1.85 Å, 2 Pb at 2.51–2.79 Å
F ×1 at 0.8918 0.6152 0.1873; neighbours 1 Ga at 1.90 Å, 2 Pb at 2.30–2.70 Å
F ×1 at 0.5116 0.1956 0.3853; neighbours 1 Ga at 1.87 Å, 2 Pb at 2.50–2.63 Å
F ×1 at 0.0920 0.8128 0.6062; neighbours 1 Ga at 1.88 Å, 2 Pb at 2.44–2.79 Å
F ×1 at 0.2536 0.4711 0.4777; neighbours 2 Ga at 1.86–1.87 Å
F ×1 at 0.6969 0.5323 0.5362; neighbours 2 Ga at 1.86 Å
F ×1 at 0.5189 0.9362 0.9753; neighbours 2 Ga at 1.91 Å, 1 Pb at 2.93 Å
F ×1 at 0.5457 0.6521 0.8479; neighbours 1 Ga at 1.89 Å, 2 Pb at 2.42–2.89 Å
F ×1 at 0.0559 0.3518 0.1315; neighbours 1 Ga at 1.88 Å, 2 Pb at 2.48–2.91 Å
F ×1 at 0.3972 0.1544 0.6472; neighbours 1 Ga at 1.87 Å, 2 Pb at 2.52–2.75 Å
F ×1 at 0.1885 0.8767 0.3494; neighbours 1 Ga at 1.87 Å, 1 Pb at 2.39 Å
F ×1 at 0.6756 0.4856 0.0399; neighbours 1 Ga at 1.89 Å, 2 Pb at 2.50–2.53 Å
F ×1 at 0.2469 0.5143 0.9809; neighbours 1 Ga at 1.86 Å, 2 Pb at 2.52–2.67 Å
F ×1 at 0.7248 0.9682 0.4882; neighbours 1 Ga at 1.89 Å, 2 Pb at 2.36–2.66 Å
F ×1 at 0.2257 0.0260 0.5164; neighbours 1 Ga at 1.88 Å, 2 Pb at 2.48–2.59 Å
F ×1 at 0.3899 0.3506 0.1682; neighbours 1 Ga at 1.88 Å, 2 Pb at 2.48–2.66 Å
F ×1 at 0.8551 0.6482 0.9119; neighbours 1 Ga at 1.89 Å, 2 Pb at 2.56–2.76 Å
F ×1 at 0.5574 0.8498 0.3398; neighbours 1 Ga at 1.88 Å, 2 Pb at 2.62–2.70 Å
F ×1 at 0.7748 0.1200 0.6405; neighbours 1 Ga at 1.88 Å, 1 Pb at 2.43 Å
F ×1 at 0.9434 0.0543 0.0101; neighbours 2 Ga at 1.93 Å, 1 Pb at 2.87 Å
F ×1 at 0.6340 0.4448 0.3276; neighbours 1 Ga at 1.87 Å, 1 Pb at 2.26 Å
F ×1 at 0.3255 0.5497 0.6757; neighbours 1 Ga at 1.87 Å, 2 Pb at 2.40–2.80 Å
F ×1 at 0.9229 0.6830 0.4683; neighbours 1 Ga at 1.92 Å, 2 Pb at 2.44–2.55 Å
F ×1 at 0.0192 0.3237 0.5594; neighbours 1 Ga at 1.88 Å, 2 Pb at 2.34–2.95 Å
F ×1 at 0.2201 0.8326 0.0565; neighbours 1 Ga at 1.87 Å, 3 Pb at 2.54–2.97 Å
F ×1 at 0.2391 0.1568 0.9183; neighbours 1 Ga at 1.83 Å, 1 Pb at 2.37 Å
F ×1 at 0.2973 0.9314 0.8234; neighbours 1 Ga at 1.86 Å, 2 Pb at 2.51–2.90 Å
F ×1 at 0.1575 0.0633 0.1571; neighbours 1 Ga at 1.84 Å, 1 Pb at 2.43 Å
F ×1 at 0.9067 0.5670 0.6804; neighbours 2 Ga at 1.88–1.95 Å, 1 Pb at 2.72 Å
F ×1 at 0.0380 0.4422 0.3421; neighbours 2 Ga at 1.86–1.94 Å, 1 Pb at 2.79 Å
F ×1 at 0.5640 0.3324 0.5636; neighbours 2 Ga at 1.87–1.93 Å, 1 Pb at 2.69 Å
F ×1 at 0.4089 0.6648 0.4248; neighbours 2 Ga at 1.85–1.92 Å, 1 Pb at 2.97 Å
F ×1 at 0.6385 0.1646 0.9192; neighbours 1 Ga at 1.84 Å, 2 Pb at 2.45–2.92 Å
F ×1 at 0.8179 0.8418 0.0698; neighbours 1 Ga at 1.88 Å, 2 Pb at 2.47–2.66 Å
F ×1 at 0.5666 0.0726 0.1591; neighbours 1 Ga at 1.84 Å, 1 Pb at 2.39 Å
F ×1 at 0.8908 0.9325 0.8302; neighbours 1 Ga at 1.85 Å, 3 Pb at 2.60–2.95 Å
F ×1 at 0.2299 0.6154 0.2097; neighbours 1 Ga at 1.87 Å, 2 Pb at 2.44–2.91 Å
F ×1 at 0.0312 0.3839 0.8370; neighbours 1 Ga at 1.86 Å, 2 Pb at 2.45–2.85 Å
F ×1 at 0.4554 0.7978 0.6034; neighbours 1 Ga at 1.88 Å, 2 Pb at 2.47–2.75 Å
F ×1 at 0.8677 0.1752 0.3783; neighbours 1 Ga at 1.87 Å, 2 Pb at 2.50–2.64 Å
Volume 94.5 Å³ per formula unit, formation energy -1821 kJ/mol

---

KNbWO6
Space group Ima2 (No. 46), 36 atoms in the conventional cell
Cell: a = 7.283 Å, b = 10.225 Å, c = 7.553 Å
K ×4 at 0.2500 0.8337 0.1355; neighbours 6 O at 2.71–3.14 Å
Nb ×4 at 0.0000 0.0000 0.5264; neighbours 6 O at 1.87–2.11 Å
W ×4 at 0.7500 0.7482 0.7930; neighbours 6 O at 1.76–2.25 Å
O ×4 at 0.7500 0.4338 0.9941; neighbours 2 Nb at 1.96 Å, 2 K at 2.90–2.94 Å
O ×4 at 0.7500 0.8157 0.0078; neighbours 2 W at 1.76–2.25 Å
O ×8 at 0.4313 0.1299 0.6882; neighbours 1 Nb at 1.87 Å, 1 W at 1.98 Å, 1 K at 3.14 Å
O ×8 at 0.0654 0.1292 0.3180; neighbours 1 W at 1.82 Å, 1 Nb at 2.11 Å, 1 K at 2.71 Å
Volume 140.6 Å³ per formula unit, formation energy -2194 kJ/mol